## Relaxed crystal structures (calculated, machine-learned potential, ±0.03 eV/atom)

### TiTeS
Space group P3m1 (No. 156), 3 atoms in the conventional cell
Cell: a = 3.555 Å, c = 6.208 Å
Ti ×1 at 0.3333 0.6667 0.0337; neighbours 3 S at 2.40 Å, 3 Te at 2.78 Å
Te ×1 at 0.0000 0.0000 0.7313; neighbours 3 Ti at 2.78 Å
S ×1 at 0.6667 0.3333 0.2351; neighbours 3 Ti at 2.40 Å
Volume 67.9 Å³ per formula unit, formation energy -1.125 eV/atom

---

### Tl2TeS3
Space group Pnma (No. 62), 24 atoms in the conventional cell
Cell: a = 8.032 Å, b = 13.443 Å, c = 5.930 Å
Tl ×8 at 0.3225 0.0802 0.6852; neighbours 6 S at 3.04–3.34 Å
Te ×4 at 0.1127 0.2500 0.2457; neighbours 3 S at 2.38 Å
S ×8 at 0.9457 0.3906 0.3342; neighbours 1 Te at 2.38 Å, 4 Tl at 3.04–3.34 Å
S ×4 at 0.0746 0.2500 0.8484; neighbours 1 Te at 2.38 Å, 4 Tl at 3.06–3.18 Å
Volume 160.1 Å³ per formula unit, formation energy -0.203 eV/atom

---

### WTeS
Space group P-3m1 (No. 164), 12 atoms in the conventional cell
Cell: a = 3.320 Å, c = 36.732 Å
Te ×2 at 0.3333 0.6667 0.9536; neighbours 3 W at 2.69 Å
Te ×2 at 0.6667 0.3333 0.1491; neighbours 3 W at 2.69 Å
W ×2 at 0.3333 0.6667 0.7222; neighbours 6 S at 2.44 Å
W ×2 at 0.3333 0.6667 0.0978; neighbours 6 Te at 2.69 Å, 6 W at 3.32 Å
S ×2 at 0.3333 0.6667 0.3190; neighbours 3 W at 2.44 Å
S ×2 at 0.6667 0.3333 0.7635; neighbours 3 W at 2.44 Å
Volume 87.7 Å³ per formula unit, formation energy -0.411 eV/atom

## Relaxed crystal structure (±0.03 eV per atom)

Ti7S12
Space group P-1 (No. 2), 38 atoms in the conventional cell
Cell: a = 6.793 Å, b = 8.975 Å, c = 11.574 Å, α = 80.35 °, β = 89.81 °, γ = 79.08 °
Ti ×2 at 0.8336 0.6700 0.5070; neighbours 6 S at 2.39–2.48 Å
Ti ×2 at 0.8192 0.7236 0.2347; neighbours 6 S at 2.34–2.53 Å
Ti ×2 at 0.7515 0.0016 0.0028; neighbours 6 S at 2.39–2.47 Å
Ti ×1 at 0.5000 0.0000 0.5000; neighbours 6 S at 2.42–2.45 Å
Ti ×2 at 0.4220 0.3343 0.0008; neighbours 6 S at 2.39–2.51 Å
Ti ×2 at 0.6706 0.3204 0.4982; neighbours 6 S at 2.36–2.49 Å
Ti ×2 at 0.0818 0.6628 0.0023; neighbours 6 S at 2.40–2.48 Å
Ti ×1 at 0.0000 0.0000 0.5000; neighbours 6 S at 2.42–2.45 Å
S ×2 at 0.7985 0.8033 0.8807; neighbours 3 Ti at 2.40–2.43 Å
S ×2 at 0.7716 0.9161 0.3724; neighbours 4 Ti at 2.45–2.52 Å
S ×2 at 0.4729 0.1370 0.8714; neighbours 4 Ti at 2.36–2.48 Å
S ×2 at 0.7293 0.0811 0.6251; neighbours 3 Ti at 2.36–2.42 Å
S ×2 at 0.4396 0.2481 0.3726; neighbours 3 Ti at 2.39–2.42 Å
S ×2 at 0.7005 0.1951 0.1244; neighbours 3 Ti at 2.39–2.46 Å
S ×2 at 0.6311 0.4735 0.8739; neighbours 3 Ti at 2.40–2.43 Å
S ×2 at 0.1327 0.4817 0.8695; neighbours 4 Ti at 2.34–2.51 Å
S ×2 at 0.3929 0.4167 0.6216; neighbours 4 Ti at 2.46–2.53 Å
S ×2 at 0.1023 0.5869 0.3733; neighbours 4 Ti at 2.44–2.50 Å
S ×2 at 0.0627 0.7513 0.6278; neighbours 3 Ti at 2.38–2.43 Å
S ×2 at 0.0408 0.8633 0.1290; neighbours 4 Ti at 2.35–2.48 Å
Volume 341.4 Å³ per formula unit, formation energy -28.71 eV per formula unit